# Crystal structures of ScPtSn (calculated, ±0.5 kcal/mol)

A) P-62m, 57.1 Å³ per formula unit, energy above the lowest 0.7 kcal/mol; a = 7.331 Å, c = 3.680 Å
   Sc (0.396, 0.396, 0.000): 5 Pt at 2.90 Å, 6 Sn at 3.06–3.16 Å, 6 Sc at 3.68–3.90 Å
   Sn (0.730, 0.730, 0.500): 4 Pt at 2.70 Å, 6 Sc at 3.06–3.16 Å, 2 Sn at 3.43 Å
   Pt (0.667, 0.333, 0.500): 3 Sn at 2.70 Å, 6 Sc at 2.91 Å
   Pt (0.000, 0.000, 0.000): 6 Sn at 2.70 Å, 3 Sc at 2.90 Å
B) F-43m, 65.5 Å³ per formula unit, energy above the lowest 51.9 kcal/mol; a = 6.399 Å
   Sc (0.500, 0.500, 0.000): 4 Pt at 2.77 Å, 4 Sn at 2.77 Å
   Sn (0.250, 0.750, 0.250): 4 Sc at 2.77 Å, 6 Pt at 3.20 Å
   Pt (0.250, 0.250, 0.250): 4 Sc at 2.77 Å, 6 Sn at 3.20 Å
C) P-62c, 56.9 Å³ per formula unit, energy above the lowest 0.0 kcal/mol; a = 7.341 Å, c = 7.309 Å
   Sc (0.407, 0.021, 0.250): 5 Pt at 2.84–2.99 Å, 6 Sn at 3.04–3.23 Å, 6 Sc at 3.66–4.12 Å
   Sn (0.273, 0.273, 0.000): 4 Pt at 2.71 Å, 6 Sc at 3.04–3.23 Å, 2 Sn at 3.47 Å
   Pt (0.000, 0.000, 0.750): 6 Sn at 2.71 Å, 3 Sc at 2.91 Å
   Pt (0.667, 0.333, 0.963): 3 Sn at 2.71 Å, 6 Sc at 2.84–2.99 Å, 1 Pt at 3.11 Å

---

# Crystal structures of ScRhO3 (±7 meV/atom)

1) P2_1/c, 51.6 Å³ per formula unit, energy above the lowest 0 meV/atom
   Sc: 7 O at 2.05–2.95 Å
   Rh: 6 O at 2.02–2.08 Å
   O: 2 Rh at 2.02–2.08 Å, 2 to 3 Sc at 2.05–2.95 Å

2) Pnma, 51.2 Å³ per formula unit, energy above the lowest 22 meV/atom
   Sc: 8 O at 2.08–2.70 Å
   Rh: 6 O at 2.01–2.05 Å
   O: 2 Rh at 2.01–2.05 Å, 2 to 3 Sc at 2.08–2.70 Å

---

# Crystal structures of ScRu3

a) Pm-3m, 59.2 Å³ per formula unit, energy above the lowest 0 meV/atom; a = 3.897 Å
   Sc (0.500, 0.500, 0.500): 12 Ru at 2.76 Å, 6 Sc at 3.90 Å
   Ru (0.500, 0.000, 0.000): 4 Sc at 2.76 Å, 8 Ru at 2.76 Å
b) I4/mmm, 59.3 Å³ per formula unit, energy above the lowest 4 meV/atom; a = 3.852 Å, c = 7.989 Å
   Sc (0.500, 0.500, 0.500): 12 Ru at 2.72–2.77 Å, 4 Sc at 3.85 Å
   Ru (0.000, 0.500, 0.250): 8 Ru at 2.72–2.77 Å, 4 Sc at 2.77 Å
   Ru (0.500, 0.500, 0.000): 4 Sc at 2.72 Å, 8 Ru at 2.77 Å

---

# Crystal structures of ScRuSi

a) P-62m, 45.7 Å³ per formula unit, relative energy 0 meV/atom
   Sc: 5 Si at 2.68–2.75 Å, 6 Ru at 2.91–2.94 Å, 6 Sc at 3.37–3.62 Å
   Si: 3 Ru at 2.61 Å, 6 Sc at 2.68 Å
   Si: 6 Ru at 2.41 Å, 3 Sc at 2.75 Å
   Ru: 4 Si at 2.41–2.61 Å, 6 Sc at 2.91–2.94 Å, 4 Ru at 2.99–3.37 Å

b) Pnma, 47.4 Å³ per formula unit, relative energy 48 meV/atom
   Sc: 6 Ru at 2.82–3.20 Å, 6 Si at 2.85–3.25 Å, 6 Sc at 3.32–4.12 Å
   Si: 4 Ru at 2.41–2.45 Å, 6 Sc at 2.85–3.25 Å
   Ru: 4 Si at 2.41–2.45 Å, 6 Sc at 2.82–3.20 Å, 2 Ru at 3.05 Å

---

# Crystal structures of ScSi (±0.3 kcal/mol)

A) Cmcm, 35.6 Å³ per formula unit, relative energy 0.0 kcal/mol; a = 3.971 Å, b = 9.839 Å, c = 3.645 Å
   Sc (0.000, 0.361, 0.750): 7 Si at 2.75–2.94 Å, 10 Sc at 3.29–3.97 Å
   Si (0.000, 0.082, 0.750): 2 Si at 2.43 Å, 7 Sc at 2.75–2.94 Å

B) C2/m, 36.9 Å³ per formula unit, relative energy 14.3 kcal/mol; a = 5.055 Å, b = 4.064 Å, c = 3.698 Å, β = 103.8 °
   Sc (0.000, 0.000, 0.500): 8 Si at 2.75–3.47 Å, 8 Sc at 3.24–4.06 Å
   Si (0.500, 0.000, 0.000): 8 Sc at 2.75–3.47 Å

---

# Crystal structures of ScTe

A) P6_3/mmc, 49.4 Å³ per formula unit, relative energy 0.9 kcal/mol; a = 4.087 Å, c = 13.667 Å
   Sc (0.333, 0.667, 0.880): 6 Te at 2.87–2.96 Å, 10 Sc at 3.56–4.09 Å
   Te (0.333, 0.667, 0.250): 6 Sc at 2.96 Å
   Te (0.000, 0.000, 0.500): 6 Sc at 2.87 Å

B) P6_3/mmc, 49.9 Å³ per formula unit, relative energy 0.0 kcal/mol; a = 4.084 Å, c = 6.913 Å
   Sc (0.000, 0.000, 0.000): 6 Te at 2.92 Å, 8 Sc at 3.46–4.08 Å
   Te (0.333, 0.667, 0.250): 6 Sc at 2.92 Å